Relaxed crystal structures (computed, ±3 kJ/mol per atom)

Rb2KInBr6
Space group Fm-3m (No. 225), 40 atoms in the conventional cell
Cell: a = 11.320 Å
K ×4 at 0.0000 0.5000 0.5000; neighbours 6 Br at 3.02 Å
Rb ×8 at 0.2500 0.2500 0.2500; neighbours 12 Br at 4.01 Å
In ×4 at 0.5000 0.5000 0.5000; neighbours 6 Br at 2.64 Å
Br ×24 at 0.7329 0.5000 0.5000; neighbours 1 In at 2.64 Å, 1 K at 3.02 Å, 4 Rb at 4.01 Å
Volume 362.6 Å³ per formula unit, formation energy -1526 kJ/mol
Same arrangement of atoms: Rb2ErAuCl6, Cs2TbAuCl6, Rb2AgTbCl6, Cs2LiAuF6

MnInBr3
Space group Pnma (No. 62), 20 atoms in the conventional cell
Cell: a = 9.402 Å, b = 3.963 Å, c = 15.081 Å
Mn ×4 at 0.6631 0.2500 0.0560; neighbours 6 Br at 2.60–2.74 Å
In ×4 at 0.9560 0.2500 0.8236; neighbours 8 Br at 3.24–3.48 Å
Br ×4 at 0.9770 0.7500 0.3972; neighbours 3 Mn at 2.73 Å, 1 In at 3.39 Å
Br ×4 at 0.3289 0.7500 0.5039; neighbours 2 Mn at 2.68 Å, 3 In at 3.39–3.48 Å
Br ×4 at 0.7226 0.7500 0.7129; neighbours 1 Mn at 2.60 Å, 4 In at 3.24–3.40 Å
Volume 140.5 Å³ per formula unit, formation energy -531 kJ/mol

Rb2NaInBr6
Space group Fm-3m (No. 225), 40 atoms in the conventional cell
Cell: a = 10.911 Å
Rb ×8 at 0.7500 0.7500 0.7500; neighbours 12 Br at 3.86 Å
Na ×4 at 0.5000 0.0000 0.0000; neighbours 6 Br at 2.82 Å
In ×4 at 0.5000 0.5000 0.0000; neighbours 6 Br at 2.64 Å
Br ×24 at 0.2417 0.5000 0.5000; neighbours 1 In at 2.64 Å, 1 Na at 2.82 Å, 4 Rb at 3.86 Å
Volume 324.8 Å³ per formula unit, formation energy -1522 kJ/mol
Same arrangement of atoms: TbEu2SbO6, K2BiAuCl6, Cs2AuAsI6, Cs2CuMoBr6

InBrO
Space group Pmmn (No. 59), 6 atoms in the conventional cell, origin choice 2
Cell: a = 3.611 Å, b = 4.032 Å, c = 8.604 Å
In ×2 at 0.2500 0.2500 0.3851; neighbours 4 O at 2.12–2.23 Å, 2 Br at 2.64 Å
Br ×2 at 0.7500 0.2500 0.1605; neighbours 2 In at 2.64 Å
O ×2 at 0.7500 0.2500 0.5380; neighbours 4 In at 2.12–2.23 Å
Volume 62.6 Å³ per formula unit, formation energy -439 kJ/mol

InTeBrO3
Space group P2_1/c (No. 14), 24 atoms in the conventional cell
Cell: a = 8.537 Å, b = 6.860 Å, c = 7.187 Å, β = 103.18 °
In ×4 at 0.6721 0.2503 0.7969; neighbours 4 O at 2.11–2.17 Å, 2 Br at 2.70 Å
Te ×4 at 0.6953 0.7744 0.0532; neighbours 3 O at 1.88–1.91 Å
Br ×4 at 0.9122 0.2940 0.1135; neighbours 2 In at 2.70 Å
O ×4 at 0.4703 0.7154 0.9918; neighbours 1 Te at 1.91 Å, 2 In at 2.16 Å
O ×4 at 0.6743 0.9455 0.2510; neighbours 1 Te at 1.88 Å, 1 In at 2.11 Å
O ×4 at 0.6770 0.9462 0.8451; neighbours 1 Te at 1.88 Å, 1 In at 2.11 Å
Volume 102.4 Å³ per formula unit, formation energy -792 kJ/mol

RbInBr3
Space group P4mm (No. 99), 5 atoms in the conventional cell
Cell: a = 5.578 Å, c = 5.576 Å
Rb ×1 at 0.0000 0.0000 0.0014; neighbours 12 Br at 3.89–4.00 Å
In ×1 at 0.5000 0.5000 0.5142; neighbours 6 Br at 2.78 Å
Br ×2 at 0.0000 0.5000 0.5162; neighbours 2 In at 2.79 Å, 4 Rb at 3.89–4.00 Å
Br ×1 at 0.5000 0.5000 0.0150; neighbours 2 In at 2.78 Å, 4 Rb at 3.94 Å
Volume 173.5 Å³ per formula unit, formation energy -623 kJ/mol
Same arrangement of atoms: KAgCl3, CsCaI3, CsInI3